# Crystal structure (calculated, machine-learned potential, ±0.7 kcal/mol per atom)

BaGdFe2O5
Space group P4/mmm (No. 123), 9 atoms in the conventional cell
Cell: a = 3.930 Å, c = 7.455 Å
Ba ×1 at 0.0000 0.0000 0.0000; neighbours 12 O at 2.78–3.02 Å
Gd ×1 at 0.0000 0.0000 0.5000; neighbours 8 O at 2.43 Å
Fe ×2 at 0.5000 0.5000 0.2641; neighbours 5 O at 1.97–1.99 Å
O ×4 at 0.5000 0.0000 0.3078; neighbours 2 Fe at 1.99 Å, 2 Gd at 2.43 Å, 2 Ba at 3.02 Å
O ×1 at 0.5000 0.5000 0.0000; neighbours 2 Fe at 1.97 Å, 4 Ba at 2.78 Å
Volume 115.1 Å³ per formula unit, formation energy -538 kcal/mol
Same arrangement of atoms: BaDyFe2O5, BaNdFe2O5, BaCo2YO5, BaCo2GdO5